## Relaxed crystal structures (computed, ±3 kJ/mol per atom)

### SmCrO3
Space group Pnma (No. 62), 20 atoms in the conventional cell
Cell: a = 5.516 Å, b = 7.606 Å, c = 5.331 Å
Sm ×4 at 0.5566 0.2500 0.5129; neighbours 10 O at 2.29–3.27 Å
Cr ×4 at 0.5000 0.0000 0.0000; neighbours 6 O at 1.97–1.99 Å
O ×4 at 0.9728 0.2500 0.4082; neighbours 2 Cr at 1.97 Å, 4 Sm at 2.29–3.27 Å
O ×8 at 0.7974 0.0478 0.8000; neighbours 2 Cr at 1.98 Å, 3 Sm at 2.32–2.66 Å
Volume 55.9 Å³ per formula unit, formation energy -1521 kJ/mol

---

### SrSmCr4O12
Space group P1 (No. 1), 18 atoms in the conventional cell
Cell: a = 4.702 Å, b = 4.737 Å, c = 10.938 Å, α = 89.55 °, β = 89.93 °, γ = 89.99 °
Sr ×1 at 0.9864 0.0069 0.4961; neighbours 8 O at 2.46–2.80 Å
Sm ×1 at 0.4933 0.5004 0.0053; neighbours 8 O at 2.39–2.56 Å
Cr ×1 at 0.5003 0.0003 0.2743; neighbours 5 O at 1.70–2.03 Å
Cr ×1 at 0.4913 0.9917 0.7939; neighbours 5 O at 1.63–2.09 Å
Cr ×1 at 0.9942 0.4976 0.2074; neighbours 5 O at 1.65–1.94 Å
Cr ×1 at 0.9881 0.5232 0.7242; neighbours 5 O at 1.65–2.11 Å
O ×1 at 0.3277 0.2622 0.1862; neighbours 2 Cr at 1.76–1.94 Å, 1 Sm at 2.40 Å
O ×1 at 0.2527 0.1634 0.7141; neighbours 2 Cr at 1.63–2.11 Å, 1 Sr at 2.80 Å
O ×1 at 0.7809 0.8530 0.7108; neighbours 2 Cr at 1.77–1.85 Å, 1 Sr at 2.64 Å
O ×1 at 0.6550 0.7211 0.1889; neighbours 2 Cr at 1.78–1.92 Å, 1 Sm at 2.39 Å
O ×1 at 0.1545 0.7455 0.2872; neighbours 2 Cr at 1.65–2.03 Å, 1 Sr at 2.72 Å
O ×1 at 0.2806 0.6594 0.8118; neighbours 2 Cr at 1.80–1.87 Å, 1 Sm at 2.46 Å
O ×1 at 0.7489 0.3491 0.8096; neighbours 2 Cr at 1.67–2.09 Å, 1 Sm at 2.56 Å
O ×1 at 0.8347 0.2258 0.2888; neighbours 2 Cr at 1.73–1.91 Å, 1 Sr at 2.59 Å
O ×1 at 0.4857 0.9926 0.4298; neighbours 1 Cr at 1.70 Å, 2 Sr at 2.46 Å
O ×1 at 0.5122 0.0043 0.9508; neighbours 1 Cr at 1.72 Å, 2 Sm at 2.43–2.46 Å
O ×1 at 0.0191 0.5037 0.5740; neighbours 1 Cr at 1.65 Å, 2 Sr at 2.51–2.53 Å
O ×1 at 0.9944 0.4998 0.0467; neighbours 1 Cr at 1.76 Å, 2 Sm at 2.39 Å
Volume 243.6 Å³ per formula unit, formation energy -3872 kJ/mol

---

### Sr2SmCrO6
Space group Fm-3m (No. 225), 40 atoms in the conventional cell
Cell: a = 8.144 Å
Sr ×8 at 0.2500 0.7500 0.2500; neighbours 12 O at 2.88 Å
Sm ×4 at 0.5000 0.0000 0.5000; neighbours 6 O at 2.21 Å
Cr ×4 at 0.5000 0.0000 0.0000; neighbours 6 O at 1.86 Å
O ×24 at 0.2283 0.0000 0.5000; neighbours 1 Cr at 1.86 Å, 1 Sm at 2.21 Å, 4 Sr at 2.88 Å
Volume 135.0 Å³ per formula unit, formation energy -2717 kJ/mol
Same arrangement of atoms: Rb2NaInCl6, Cs2HgYCl6, Na2AgAlBr6, Sr2TbBiO6